RhAsT (P2_13), T = S, Se and Te (calculated, ±3 kJ/mol per atom)

- RhAsS: a 5.759 Å, formation energy -215 kJ/mol
- RhAsSe: a 5.910 Å, formation energy -199 kJ/mol
- RhAsTe: a 6.141 Å, formation energy -170 kJ/mol

---

RuES (P2_1/c), E = P, As and Sb (±0.03 eV/atom)

compound: RuPS, RuAsS, RuSbS
a (Å): 5.708, 5.878, 6.164
b (Å): 5.738, 5.877, 6.118
c (Å): 5.775, 5.926, 6.184
β (°): 110.8, 111.2, 111.7
volume per formula unit (Å³): 44.2, 47.7, 54.2
E–S distance (Å): 2.21, 2.36, 2.56
formation energy (eV/atom): -0.655, -0.589, -0.541

---

Sc2QNi (Fm-3m), Q = Tc, Ru, Rh and Pd (±0.05 eV per atom)

Sc2TcNi: a 6.374 Å; volume per formula unit 64.7 Å³; formation energy from the elements -1.24 eV per formula unit. Sc2RuNi: a 6.342 Å; volume per formula unit 63.8 Å³; formation energy from the elements -2.28 eV per formula unit. Sc2RhNi: a 6.368 Å; volume per formula unit 64.6 Å³; formation energy from the elements -3.03 eV per formula unit. Sc2PdNi: a 6.448 Å; volume per formula unit 67.0 Å³; formation energy from the elements -2.81 eV per formula unit.